## Relaxed crystal structures (computed, ±0.07 eV per atom)

### Er5Co19P12
Space group P-62m (No. 189), 36 atoms in the conventional cell
Cell: a = 11.945 Å, c = 3.639 Å
Er ×2 at 0.3333 0.6667 0.0000; neighbours 6 P at 2.79 Å, 12 Co at 2.97–3.50 Å, 2 Er at 3.64 Å
Er ×3 at 0.0000 0.1858 0.5000; neighbours 8 P at 2.81–3.66 Å, 10 Co at 2.87–3.09 Å, 4 Er at 3.64–3.84 Å
Co ×6 at 0.6226 0.8222 0.0000; neighbours 4 P at 2.25–2.31 Å, 5 Co at 2.59–2.65 Å, 3 Er at 2.96–3.00 Å
Co ×3 at 0.0000 0.5517 0.0000; neighbours 5 P at 2.23–2.57 Å, 8 Co at 2.65–2.73 Å, 2 Er at 3.50 Å
Co ×6 at 0.5171 0.6425 0.5000; neighbours 4 P at 2.21–2.33 Å, 5 Co at 2.59–2.73 Å, 3 Er at 2.97–3.09 Å
Co ×3 at 0.0000 0.7147 0.5000; neighbours 4 P at 2.19–2.21 Å, 6 Co at 2.59–2.66 Å, 2 Er at 3.00 Å
Co ×1 at 0.0000 0.0000 0.0000; neighbours 3 P at 2.15 Å, 6 Er at 2.87 Å
P ×3 at 0.0000 0.3653 0.0000; neighbours 7 Co at 2.23–2.33 Å, 2 Er at 2.81 Å
P ×6 at 0.5184 0.8338 0.5000; neighbours 7 Co at 2.19–2.57 Å, 3 Er at 2.79–3.66 Å
P ×3 at 0.0000 0.8201 0.0000; neighbours 5 Co at 2.15–2.25 Å, 4 Er at 2.84 Å
Volume 449.7 Å³ per formula unit, formation energy -33.10 eV per formula unit

---

### LaU3
Space group Pm-3m (No. 221), 4 atoms in the conventional cell
Cell: a = 4.649 Å
La ×1 at 0.5000 0.5000 0.5000; neighbours 12 U at 3.29 Å, 6 La at 4.65 Å
U ×3 at 0.5000 0.0000 0.0000; neighbours 14 U at 3.29–4.65 Å, 4 La at 3.29 Å
Volume 100.5 Å³ per formula unit, formation energy 1.92 eV per formula unit

---

### NaNd4N2I7
Space group Pna2_1 (No. 33), 56 atoms in the conventional cell
Cell: a = 13.868 Å, b = 10.799 Å, c = 11.783 Å
Na ×4 at 0.9058 0.5487 0.2551; neighbours 6 I at 2.99–3.33 Å
Nd ×4 at 0.3953 0.4142 0.3230; neighbours 2 N at 2.28 Å, 5 I at 3.09–4.05 Å
Nd ×4 at 0.5873 0.6253 0.3198; neighbours 2 N at 2.31 Å, 7 I at 3.16–4.11 Å
Nd ×4 at 0.9129 0.8893 0.0589; neighbours 2 N at 2.27–2.29 Å, 6 I at 3.12–4.05 Å
Nd ×4 at 0.4132 0.6249 0.5843; neighbours 2 N at 2.30–2.32 Å, 6 I at 3.18–3.78 Å
I ×4 at 0.2959 0.6892 0.3013; neighbours 1 Na at 3.26 Å, 5 Nd at 3.28–4.11 Å
I ×4 at 0.4826 0.1465 0.9663; neighbours 1 Na at 3.12 Å, 2 Nd at 3.16–3.18 Å
I ×4 at 0.2547 0.9252 0.0372; neighbours 4 Nd at 3.22–4.10 Å, 1 Na at 3.33 Å
I ×4 at 0.5283 0.1864 0.2968; neighbours 3 Nd at 3.09–3.87 Å, 1 Na at 3.09 Å
I ×4 at 0.2282 0.8690 0.5908; neighbours 4 Nd at 3.26–3.74 Å
I ×4 at 0.2643 0.6004 0.8335; neighbours 1 Na at 3.00 Å, 4 Nd at 3.19–4.05 Å
I ×4 at 0.5562 0.8248 0.1155; neighbours 1 Na at 2.99 Å, 2 Nd at 3.12–3.26 Å
N ×4 at 0.5025 0.4934 0.6959; neighbours 4 Nd at 2.29–2.31 Å
N ×4 at 0.0046 0.0131 0.9471; neighbours 4 Nd at 2.27–2.32 Å
Volume 441.2 Å³ per formula unit, formation energy -23.79 eV per formula unit

---

### Na2Cr4O13
Space group P2_1/c (No. 14), 76 atoms in the conventional cell
Cell: a = 17.109 Å, b = 6.992 Å, c = 8.801 Å, β = 94.54 °
Na ×4 at 0.9429 0.6392 0.1705; neighbours 7 O at 2.44–2.81 Å
Na ×4 at 0.5681 0.1410 0.3329; neighbours 9 O at 2.42–3.03 Å
Cr ×4 at 0.9145 0.1586 0.0462; neighbours 4 O at 1.61–1.81 Å
Cr ×4 at 0.7473 0.3438 0.1697; neighbours 4 O at 1.58–1.77 Å
Cr ×4 at 0.7546 0.6980 0.4138; neighbours 4 O at 1.58–1.76 Å
Cr ×4 at 0.5822 0.6660 0.4622; neighbours 4 O at 1.61–1.83 Å
O ×4 at 0.9892 0.3025 0.0582; neighbours 1 Cr at 1.62 Å, 3 Na at 2.44–2.81 Å
O ×4 at 0.9286 0.9938 0.1740; neighbours 1 Cr at 1.62 Å, 2 Na at 2.49–2.69 Å
O ×4 at 0.9043 0.4346 0.3781; neighbours 1 Cr at 1.61 Å, 1 Na at 2.45 Å
O ×4 at 0.8306 0.3059 0.0775; neighbours 2 Cr at 1.72–1.81 Å
O ×4 at 0.8270 0.8407 0.4332; neighbours 1 Cr at 1.59 Å, 1 Na at 2.77 Å
O ×4 at 0.7617 0.9550 0.0465; neighbours 1 Cr at 1.58 Å
O ×4 at 0.7527 0.5834 0.2359; neighbours 2 Cr at 1.76–1.77 Å
O ×4 at 0.7415 0.1989 0.3055; neighbours 1 Cr at 1.58 Å, 1 Na at 3.02 Å
O ×4 at 0.6692 0.3225 0.0606; neighbours 1 Cr at 1.59 Å, 1 Na at 2.55 Å
O ×4 at 0.6667 0.8159 0.4264; neighbours 2 Cr at 1.73–1.83 Å, 1 Na at 2.91 Å
O ×4 at 0.5908 0.9122 0.1345; neighbours 1 Cr at 1.61 Å, 1 Na at 2.42 Å
O ×4 at 0.5783 0.4902 0.3426; neighbours 1 Cr at 1.62 Å, 2 Na at 2.45–3.03 Å
O ×4 at 0.5054 0.8013 0.4349; neighbours 1 Cr at 1.62 Å, 3 Na at 2.52–2.82 Å
Volume 262.4 Å³ per formula unit, formation energy -32.37 eV per formula unit

---

### W3Co3C
Space group Fd-3m (No. 227), 112 atoms in the conventional cell, origin choice 2
Cell: a = 11.009 Å
Co ×16 at 0.2500 0.7500 0.0000; neighbours 6 Co at 2.37 Å, 6 W at 2.74 Å
Co ×32 at 0.0440 0.5440 0.2060; neighbours 6 Co at 2.37–2.52 Å, 6 W at 2.65–2.72 Å
W ×48 at 0.6250 0.6250 0.3253; neighbours 2 C at 2.12 Å, 6 Co at 2.65–2.74 Å, 8 W at 2.86–3.12 Å
C ×16 at 0.7500 0.7500 0.0000; neighbours 6 W at 2.12 Å
Volume 83.4 Å³ per formula unit, formation energy -0.12 eV per formula unit

---

### MgEu2Tl
Space group Fm-3m (No. 225), 16 atoms in the conventional cell
Cell: a = 7.963 Å
Eu ×8 at 0.2500 0.2500 0.2500; neighbours 4 Mg at 3.45 Å, 4 Tl at 3.45 Å, 6 Eu at 3.98 Å
Mg ×4 at 0.5000 0.5000 0.0000; neighbours 8 Eu at 3.45 Å
Tl ×4 at 0.0000 0.0000 0.5000; neighbours 8 Eu at 3.45 Å
Volume 126.2 Å³ per formula unit, formation energy -1.36 eV per formula unit